CeAZn2 (Fm-3m), A = Nd, Sm, Eu and Dy (computed, ±1.2 kcal/mol per atom)

CeNdZn2: a 7.325 Å; A–Zn distance 3.17 Å; formation energy from the elements −29 kcal/mol. CeSmZn2: a 7.292 Å; A–Zn distance 3.16 Å; formation energy from the elements −29 kcal/mol. CeEuZn2: a 7.455 Å; A–Zn distance 3.23 Å; formation energy from the elements −23 kcal/mol. CeDyZn2: a 7.230 Å; A–Zn distance 3.13 Å; formation energy from the elements −30 kcal/mol.

* * *

ZCo2P2 (I4/mmm), Z = Ce, Pr, Nd and Sm (±0.05 eV/atom)

compound	a (Å)	c (Å)	volume per formula unit (Å³)	Z–P distance (Å)	formation energy (eV/atom)
CeCo2P2	3.893	9.539	72.3	3.02	-1.059
PrCo2P2	3.895	9.620	73.0	3.03	-1.040
NdCo2P2	3.884	9.564	72.2	3.01	-1.045
SmCo2P2	3.861	9.472	70.6	2.99	-1.054